# Crystal structures (calculated, from a machine-learned potential, ±3 kJ/mol per atom)

KAuBr3
Space group Pm-3m (No. 221), 5 atoms in the conventional cell
Cell: a = 5.273 Å
K ×1 at 0.5000 0.5000 0.5000; neighbours 12 Br at 3.73 Å
Au ×1 at 0.0000 0.0000 0.0000; neighbours 6 Br at 2.64 Å
Br ×3 at 0.5000 0.0000 0.0000; neighbours 2 Au at 2.64 Å, 4 K at 3.73 Å
Volume 146.6 Å³ per formula unit, formation energy −389 kJ/mol

K3AuBr6
Space group Fm-3m (No. 225), 40 atoms in the conventional cell
Cell: a = 11.169 Å
K ×8 at 0.2500 0.7500 0.2500; neighbours 12 Br at 3.95 Å
K ×4 at 0.0000 0.0000 0.5000; neighbours 6 Br at 3.00 Å
Au ×4 at 0.5000 0.0000 0.5000; neighbours 6 Br at 2.59 Å
Br ×24 at 0.2317 0.0000 0.0000; neighbours 1 Au at 2.59 Å, 5 K at 3.00–3.95 Å
Volume 348.3 Å³ per formula unit, formation energy −995 kJ/mol